# Relaxed crystal structures (calculated, ±0.05 eV per atom)

### CoAlO6F6
Space group P-1 (No. 2), 14 atoms in the conventional cell
Cell: a = 5.351 Å, b = 5.669 Å, c = 5.952 Å, α = 69.71 °, β = 75.39 °, γ = 69.45 °
Al ×1 at 0.5000 0.5000 0.5000; neighbours 6 F at 1.79–1.82 Å
Co ×1 at 0.0000 0.0000 0.0000; neighbours 6 O at 1.81–1.84 Å
O ×2 at 0.0814 0.1199 0.6701; neighbours 1 Co at 1.83 Å
O ×2 at 0.1484 0.2237 0.0369; neighbours 1 Co at 1.81 Å
O ×2 at 0.6647 0.2410 0.0085; neighbours 1 Co at 1.84 Å
F ×2 at 0.4725 0.1840 0.7066; neighbours 1 Al at 1.82 Å
F ×2 at 0.7668 0.3334 0.3085; neighbours 1 Al at 1.79 Å
F ×2 at 0.7451 0.4918 0.6669; neighbours 1 Al at 1.81 Å
Volume 156.8 Å³ per formula unit, formation energy -7.47 eV per formula unit

### FeCo2Al
Space group Fm-3m (No. 225), 16 atoms in the conventional cell
Cell: a = 5.688 Å
Al ×4 at 0.0000 0.0000 0.5000; neighbours 8 Co at 2.46 Å, 6 Fe at 2.84 Å
Fe ×4 at 0.0000 0.0000 0.0000; neighbours 8 Co at 2.46 Å, 6 Al at 2.84 Å
Co ×8 at 0.7500 0.7500 0.7500; neighbours 4 Al at 2.46 Å, 4 Fe at 2.46 Å, 6 Co at 2.84 Å
Volume 46.0 Å³ per formula unit, formation energy -1.44 eV per formula unit

### FeCoAl2
Space group Fm-3m (No. 225), 16 atoms in the conventional cell
Cell: a = 5.716 Å
Al ×8 at 0.7500 0.7500 0.7500; neighbours 4 Co at 2.48 Å, 4 Fe at 2.48 Å, 6 Al at 2.86 Å
Fe ×4 at 0.5000 0.5000 0.0000; neighbours 8 Al at 2.48 Å, 6 Co at 2.86 Å
Co ×4 at 0.5000 0.5000 0.5000; neighbours 8 Al at 2.48 Å, 6 Fe at 2.86 Å
Volume 46.7 Å³ per formula unit, formation energy -1.68 eV per formula unit